# Relaxed crystal structure (computed, from a machine-learned potential, ±3 kJ/mol per atom)

### GdBO3
Space group C2/c (No. 15), 60 atoms in the conventional cell
Cell: a = 11.443 Å, b = 6.618 Å, c = 9.622 Å, β = 112.95 °
Gd ×4 at 0.7500 0.2500 0.0000; neighbours 8 O at 2.30–2.47 Å
Gd ×8 at 0.5856 0.2438 0.4993; neighbours 8 O at 2.28–2.48 Å
B ×8 at 0.1185 0.9639 0.2470; neighbours 4 O at 1.45–1.50 Å
B ×4 at 0.5000 0.8207 0.2500; neighbours 4 O at 1.44–1.50 Å
O ×8 at 0.1252 0.9093 0.1047; neighbours 1 B at 1.45 Å, 3 Gd at 2.30–2.48 Å
O ×8 at 0.2207 0.9089 0.3875; neighbours 1 B at 1.45 Å, 3 Gd at 2.29–2.47 Å
O ×8 at 0.5477 0.9308 0.3906; neighbours 1 B at 1.44 Å, 3 Gd at 2.28–2.46 Å
O ×8 at 0.3936 0.6897 0.2520; neighbours 2 B at 1.50 Å, 2 Gd at 2.35–2.37 Å
O ×4 at 0.5000 0.3690 0.2500; neighbours 2 B at 1.50 Å, 2 Gd at 2.36 Å
Volume 55.9 Å³ per formula unit, formation energy -1654 kJ/mol


# Relaxed crystal structures (±5 kJ/mol per atom)

### Fe4Al
Space group Fmmm (No. 69), 20 atoms in the conventional cell
Cell: a = 2.978 Å, b = 4.084 Å, c = 19.770 Å
Al ×4; neighbours 8 Fe at 2.49–2.86 Å, 6 Al at 2.53–2.98 Å
Fe ×8; neighbours 10 Fe at 2.46–2.98 Å, 4 Al at 2.49–2.86 Å
Fe ×8; neighbours 14 Fe at 2.46–2.98 Å
Volume 60.1 Å³ per formula unit, formation energy -16 kJ/mol

---

### ScCrC2
Space group P6_3/mmc (No. 194), 8 atoms in the conventional cell
Cell: a = 3.262 Å, c = 8.929 Å
Sc ×2; neighbours 6 C at 2.39 Å, 6 Cr at 2.92 Å, 6 Sc at 3.26 Å
Cr ×2; neighbours 6 C at 2.03 Å, 6 Sc at 2.92 Å, 6 Cr at 3.26 Å
C ×4; neighbours 1 C at 1.53 Å, 3 Cr at 2.03 Å, 3 Sc at 2.39 Å
Volume 41.1 Å³ per formula unit, formation energy -154 kJ/mol

---

### Cu2S
Space group C2/m (No. 12), 12 atoms in the conventional cell
Cell: a = 7.111 Å, b = 7.045 Å, c = 5.002 Å, β = 90.72 °
Cu ×2; neighbours 2 S at 2.22 Å
Cu ×4; neighbours 2 S at 2.19 Å
Cu ×2; neighbours 2 S at 2.19 Å
S ×4; neighbours 4 Cu at 2.19–2.22 Å
Volume 62.6 Å³ per formula unit, formation energy -57 kJ/mol

---

### Sr2VCO3F5
Space group P2_1/c (No. 14), 48 atoms in the conventional cell
Cell: a = 5.510 Å, b = 8.733 Å, c = 13.647 Å, β = 105.13 °
Sr ×4; neighbours 4 F at 2.43–2.57 Å, 4 O at 2.56–2.65 Å
Sr ×4; neighbours 7 F at 2.42–2.70 Å, 2 O at 2.58–2.70 Å
V ×4; neighbours 5 F at 1.89–2.00 Å, 1 O at 1.99 Å
C ×4; neighbours 3 O at 1.28–1.29 Å
O ×4; neighbours 1 C at 1.29 Å, 3 Sr at 2.56–2.64 Å
O ×4; neighbours 1 C at 1.28 Å, 1 V at 1.99 Å
O ×4; neighbours 1 C at 1.29 Å, 3 Sr at 2.65–2.70 Å
F ×4; neighbours 1 V at 1.89 Å, 2 Sr at 2.45–2.58 Å
F ×4; neighbours 1 V at 1.89 Å, 2 Sr at 2.47–2.57 Å
F ×4; neighbours 1 V at 2.00 Å, 3 Sr at 2.54–2.69 Å
F ×4; neighbours 1 V at 1.91 Å, 2 Sr at 2.42–2.70 Å
F ×4; neighbours 1 V at 1.93 Å, 2 Sr at 2.43–2.61 Å
Volume 158.5 Å³ per formula unit, formation energy -3721 kJ/mol

---

### SmV2Al20
Space group Fd-3m (No. 227), 184 atoms in the conventional cell
Cell: a = 14.457 Å
Sm ×8; neighbours 16 Al at 3.13–3.19 Å
Al ×48; neighbours 2 V at 2.56 Å, 10 Al at 2.70–2.83 Å
Al ×96; neighbours 8 Al at 2.70–2.92 Å, 1 V at 2.80 Å, 1 Sm at 3.19 Å
Al ×16; neighbours 2 Sm at 3.13 Å
V ×16; neighbours 12 Al at 2.56–2.80 Å
Volume 377.7 Å³ per formula unit, formation energy -493 kJ/mol
Same arrangement of atoms: CeCr2Al20, ThV2Al20, CeCo2Al20, PrV2Al20

---

### Nd2Co15Ga2
Space group R-3m (No. 166), 57 atoms in the conventional cell
Cell: a = 8.408 Å, c = 12.284 Å
Nd ×6; neighbours 18 Co at 2.94–3.32 Å, 1 Ga at 3.02 Å, 4 Nd at 3.66–4.87 Å
Ga ×6; neighbours 12 Co at 2.54–2.74 Å, 1 Ga at 2.59 Å, 1 Nd at 3.02 Å
Co ×9; neighbours 8 Co at 2.40–2.43 Å, 2 Ga at 2.54 Å, 2 Nd at 3.32 Å
Co ×18; neighbours 8 Co at 2.40–2.58 Å, 2 Ga at 2.74 Å, 2 Nd at 3.02 Å
Co ×18; neighbours 8 Co at 2.43–2.58 Å, 1 Ga at 2.59 Å, 3 Nd at 2.94–3.19 Å
Volume 250.7 Å³ per formula unit, formation energy -194 kJ/mol
Same arrangement of atoms: Ce2Co15Ga2, Ce2Co15Al2, Pr2Co15Ga2, Pr2Fe15Al2